Relaxed crystal structures (calculated, from a machine-learned potential, ±0.03 eV per atom)

### K2MgV2O7
Space group P4_2/mnm (No. 136), 48 atoms in the conventional cell
Cell: a = 8.357 Å, c = 11.246 Å
K ×4 at 0.3198 0.3198 0.0000; neighbours 8 O at 2.66–3.10 Å
K ×4 at 0.1464 0.8536 0.0000; neighbours 8 O at 2.83–2.88 Å
Mg ×4 at 0.5000 0.0000 0.7500; neighbours 4 O at 1.96 Å
V ×8 at 0.1422 0.1422 0.7104; neighbours 4 O at 1.65–1.81 Å
O ×8 at 0.1400 0.1400 0.8570; neighbours 1 V at 1.65 Å, 3 K at 2.66–2.88 Å
O ×16 at 0.9105 0.6750 0.3445; neighbours 1 V at 1.71 Å, 1 Mg at 1.96 Å, 2 K at 2.83–3.10 Å
O ×4 at 0.5000 0.5000 0.1515; neighbours 2 V at 1.81 Å, 2 K at 2.73 Å
Volume 196.4 Å³ per formula unit, formation energy −30.86 eV per formula unit
Same arrangement of atoms: Na2ZnP2O7, Rb2MnV2O7, Na2CoP2O7

### K3MgYV2O8
Space group C2 (No. 5), 30 atoms in the conventional cell
Cell: a = 9.277 Å, b = 6.008 Å, c = 8.788 Å, β = 94.26 °
K ×4 at 0.6678 0.9829 0.6947; neighbours 8 O at 2.58–3.55 Å
K ×2 at 0.5000 0.4462 0.5000; neighbours 6 O at 2.70–3.20 Å
Y ×2 at 0.5000 0.5006 0.0000; neighbours 6 O at 2.27–2.32 Å
Mg ×2 at 0.5000 0.0104 0.0000; neighbours 4 O at 1.95 Å
V ×4 at 0.7035 0.0036 0.2378; neighbours 4 O at 1.70–1.90 Å
O ×4 at 0.6752 0.1056 0.4142; neighbours 1 V at 1.70 Å, 5 K at 2.58–3.34 Å
O ×4 at 0.6446 0.2185 0.0906; neighbours 1 V at 1.88 Å, 1 Mg at 1.96 Å, 1 Y at 2.27 Å, 1 K at 2.94 Å
O ×4 at 0.5642 0.7957 0.1566; neighbours 1 V at 1.90 Å, 1 Mg at 1.95 Å, 1 Y at 2.30 Å, 2 K at 2.83–3.31 Å
O ×4 at 0.8775 0.9135 0.2129; neighbours 1 V at 1.73 Å, 1 Y at 2.32 Å, 3 K at 2.70–3.55 Å
Volume 244.2 Å³ per formula unit, formation energy −38.15 eV per formula unit

### K3MgYbV2O8
Space group P1 (No. 1), 15 atoms in the conventional cell
Cell: a = 5.498 Å, b = 5.805 Å, c = 8.154 Å, α = 86.28 °, β = 89.57 °, γ = 67.03 °
K ×1 at 0.5562 0.7693 0.7987; neighbours 7 O at 2.51–3.25 Å
K ×1 at 0.3294 0.3017 0.2393; neighbours 8 O at 2.66–3.26 Å
K ×1 at 0.9432 0.0826 0.0088; neighbours 7 O at 2.76–3.37 Å
Yb ×1 at 0.0314 0.9607 0.4773; neighbours 6 O at 2.15–2.64 Å
Mg ×1 at 0.9278 0.4670 0.5482; neighbours 5 O at 1.96–2.11 Å
V ×1 at 0.6423 0.6639 0.2545; neighbours 4 O at 1.68–1.90 Å
V ×1 at 0.4028 0.3225 0.7227; neighbours 4 O at 1.69–1.88 Å
O ×1 at 0.7831 0.6909 0.0749; neighbours 1 V at 1.68 Å, 4 K at 2.51–3.37 Å
O ×1 at 0.3750 0.2302 0.9200; neighbours 1 V at 1.69 Å, 4 K at 2.66–2.98 Å
O ×1 at 0.7583 0.7918 0.4245; neighbours 1 V at 1.84 Å, 1 Mg at 1.96 Å, 1 Yb at 2.15 Å, 2 K at 3.25 Å
O ×1 at 0.8298 0.3277 0.3369; neighbours 1 V at 1.90 Å, 1 Mg at 2.11 Å, 1 Yb at 2.22 Å, 3 K at 2.80–3.06 Å
O ×1 at 0.2907 0.7947 0.2725; neighbours 1 V at 1.79 Å, 1 Yb at 2.20 Å, 3 K at 2.82–3.03 Å
O ×1 at 0.2602 0.1641 0.5813; neighbours 1 V at 1.87 Å, 1 Mg at 1.99 Å, 1 Yb at 2.24 Å, 2 K at 2.77–2.91 Å
O ×1 at 0.1404 0.6398 0.6638; neighbours 1 V at 1.88 Å, 1 Mg at 2.08 Å, 1 Yb at 2.22 Å, 2 K at 2.91–3.20 Å
O ×1 at 0.7294 0.2933 0.6768; neighbours 1 V at 1.78 Å, 1 Mg at 2.00 Å, 1 Yb at 2.64 Å, 2 K at 2.80–2.95 Å
Volume 239.1 Å³ per formula unit, formation energy −37.78 eV per formula unit

### K4MgW2O8
Space group C2 (No. 5), 30 atoms in the conventional cell
Cell: a = 16.537 Å, b = 6.676 Å, c = 7.071 Å, β = 96.99 °
K ×4 at 0.4095 0.9588 0.6956; neighbours 4 O at 2.63–2.90 Å
K ×4 at 0.2972 0.4986 0.1837; neighbours 6 O at 2.67–3.04 Å
Mg ×2 at 0.5000 0.3852 0.5000; neighbours 2 O at 2.01 Å
W ×4 at 0.3180 0.4932 0.6920; neighbours 4 O at 1.76–1.83 Å
O ×4 at 0.3324 0.2729 0.8308; neighbours 1 W at 1.77 Å, 3 K at 2.69–3.03 Å
O ×4 at 0.1920 0.1945 0.1481; neighbours 1 W at 1.78 Å, 3 K at 2.67–2.76 Å
O ×4 at 0.0957 0.0476 0.4383; neighbours 1 W at 1.83 Å, 1 Mg at 2.01 Å, 2 K at 2.90–3.04 Å
O ×4 at 0.2298 0.4667 0.5274; neighbours 1 W at 1.76 Å, 2 K at 2.63–2.80 Å
Volume 387.5 Å³ per formula unit, formation energy −30.69 eV per formula unit